Crystal structure (calculated, ±5 kJ/mol per atom)

ZrIn
Space group R-3m (No. 166), 6 atoms in the conventional cell
Cell: a = 3.200 Å, c = 15.149 Å
Zr ×3 at 0.0000 0.0000 0.5000; neighbours 6 In at 3.13 Å, 6 Zr at 3.20 Å
In ×3 at 0.6667 0.3333 0.3333; neighbours 6 Zr at 3.13 Å, 6 In at 3.20 Å
Volume 44.8 Å³ per formula unit, formation energy -49 kJ/mol